## Polymorphs of MgCoV3O8 (computed, ±7 meV/atom)

a) Cm, 147.5 Å³ per formula unit, relative energy 0 meV/atom
   Mg: 5 O at 1.93–2.25 Å
   V: 6 O at 1.67–2.24 Å
   Co: 6 O at 1.97–2.50 Å
   O: 1 to 3 V at 1.67–2.24 Å, 0 to 2 Co at 1.97–2.50 Å, 0 to 2 Mg at 1.93–2.25 Å

b) P1, 146.9 Å³ per formula unit, relative energy 12 meV/atom
   Mg: 5 O at 1.96–2.10 Å
   V: 6 O at 1.66–2.25 Å
   Co: 6 O at 1.98–2.25 Å
   O: 0 to 2 Mg at 1.96–2.10 Å, 1 to 3 V at 1.66–2.25 Å, 0 to 2 Co at 1.98–2.25 Å

c) P1, 194.3 Å³ per formula unit, relative energy 94 meV/atom
   Mg: 5 O at 1.99–2.12 Å
   V: 4 O at 1.67–1.90 Å
   Co: 4 O at 1.96–2.00 Å
   O: 1 to 2 V at 1.67–1.90 Å, 0 to 1 Co at 1.96–2.00 Å, 0 to 1 Mg at 1.99–2.12 Å

d) P1, 191.4 Å³ per formula unit, relative energy 105 meV/atom
   Mg: 4 O at 1.96–1.99 Å
   V: 4 O at 1.65–1.96 Å
   Co: 4 O at 1.91–1.98 Å
   O: 1 to 2 V at 1.65–1.96 Å, 0 to 1 Mg at 1.96–1.99 Å, 0 to 1 Co at 1.91–1.98 Å


## Polymorphs of MgCr2Fe2O8

A) Cm, 138.9 Å³ per formula unit, relative energy 0 meV/atom
   Mg: 5 O at 2.08–2.09 Å
   Cr: 5 O at 1.56–1.98 Å
   Fe: 5 to 6 O at 1.90–2.10 Å
   O: 1 to 2 Cr at 1.56–1.98 Å, 0 to 2 Fe at 1.90–2.10 Å, 0 to 1 Mg at 2.08–2.09 Å
B) Amm2, 147.4 Å³ per formula unit, relative energy 54 meV/atom
   Mg: 4 O at 1.93–2.02 Å
   Cr: 4 O at 1.67–1.86 Å
   Fe: 6 O at 1.94–2.13 Å
   O: 1 Cr at 1.67–1.86 Å, 0 to 1 Mg at 1.93–2.02 Å, 1 to 2 Fe at 1.94–2.13 Å


## Polymorphs of MgCr2Fe4O10

1) P1, 170.5 Å³ per formula unit, relative energy 0 meV/atom
   Mg: 6 O at 1.97–2.07 Å
   Cr: 6 O at 1.93–2.27 Å
   Fe: 6 O at 1.87–2.37 Å
   O: 2 to 3 Fe at 1.87–2.37 Å, 0 to 1 Mg at 1.97–2.07 Å, 1 to 2 Cr at 1.93–2.27 Å
2) Amm2, 181.6 Å³ per formula unit, relative energy 23 meV/atom
   Mg: 7 O at 2.11–2.31 Å
   Cr: 6 O at 1.90–2.08 Å
   Fe: 5 to 6 O at 1.84–2.29 Å
   O: 2 to 3 Fe at 1.84–2.29 Å, 1 to 2 Cr at 1.90–2.08 Å, 0 to 2 Mg at 2.11–2.31 Å
3) C2/m, 189.4 Å³ per formula unit, relative energy 93 meV/atom
   Mg: 6 O at 2.02–2.25 Å
   Cr: 5 O at 1.84–1.99 Å
   Fe: 5 to 6 O at 1.90–2.29 Å
   O: 1 to 3 Fe at 1.90–2.29 Å, 0 to 2 Cr at 1.84–1.99 Å, 0 to 2 Mg at 2.02–2.25 Å


## Polymorphs of MgCr2O4 (±1.1 kcal/mol)

1) R-3m, 69.6 Å³ per formula unit, relative energy 38.3 kcal/mol; a = 2.967 Å, c = 27.378 Å
   Mg (0.667, 0.333, 0.833): 6 O at 2.08 Å
   Cr (0.000, 0.000, 0.742): 6 O at 1.90–2.16 Å
   O (0.333, 0.667, 0.543): 3 Mg at 2.08 Å, 3 Cr at 2.16 Å
   O (0.667, 0.333, 0.712): 3 Cr at 1.90 Å

2) Cmcm, 64.8 Å³ per formula unit, relative energy 15.8 kcal/mol; a = 2.846 Å, b = 9.447 Å, c = 9.643 Å
   Mg (0.500, 0.388, 0.750): 6 O at 2.01–2.23 Å
   Cr (0.000, 0.368, 0.071): 6 O at 1.94–2.02 Å
   O (0.500, 0.229, 0.386): 3 Cr at 1.98–2.01 Å, 2 Mg at 2.23 Å
   O (0.000, 0.462, 0.250): 2 Cr at 1.94 Å, 2 Mg at 2.01 Å
   O (0.000, 0.000, 0.000): 4 Cr at 2.02 Å

3) C2/m, 72.8 Å³ per formula unit, relative energy 32.9 kcal/mol; a = 14.180 Å, b = 2.905 Å, c = 9.167 Å, β = 129.5 °
   Mg (0.820, 0.500, 0.831): 5 O at 2.02–2.07 Å
   Cr (0.134, 0.500, 0.818): 6 O at 1.92–2.16 Å
   Cr (0.142, 0.000, 0.469): 6 O at 1.92–2.10 Å
   O (0.367, 0.500, 0.322): 3 Cr at 1.93–2.01 Å, 1 Mg at 2.07 Å
   O (0.962, 0.500, 0.690): 3 Cr at 1.92 Å
   O (0.170, 0.000, 0.006): 2 Mg at 2.02 Å, 3 Cr at 2.06–2.16 Å
   O (0.776, 0.000, 0.643): 3 Cr at 1.97–2.10 Å, 2 Mg at 2.03 Å

4) Amm2, 75.0 Å³ per formula unit, relative energy 68.5 kcal/mol; a = 2.926 Å, b = 6.301 Å, c = 8.130 Å
   Mg (0.000, 0.500, 0.796): 4 O at 1.90–2.02 Å
   Cr (0.500, 0.500, 0.083): 5 O at 1.87–2.00 Å
   Cr (0.000, 0.500, 0.472): 6 O at 1.95–2.04 Å
   O (0.500, 0.500, 0.647): 2 Mg at 1.90 Å, 2 Cr at 2.04 Å
   O (0.500, 0.500, 0.313): 3 Cr at 1.87–1.95 Å
   O (0.000, 0.313, 0.998): 3 Cr at 1.98–2.00 Å, 1 Mg at 2.02 Å

5) Pmmn, 72.0 Å³ per formula unit, relative energy 20.1 kcal/mol; a = 5.720 Å, b = 10.129 Å, c = 4.972 Å; origin choice 2
   Mg (0.750, 0.250, 0.352): 6 O at 2.04–2.22 Å
   Mg (0.750, 0.750, 0.029): 6 O at 2.07–2.21 Å
   Cr (0.250, 0.987, 0.013): 6 O at 1.95–2.04 Å
   Cr (0.000, 0.000, 0.500): 6 O at 1.95–2.01 Å
   O (0.250, 0.891, 0.355): 3 Cr at 1.95 Å, 1 Mg at 2.04 Å
   O (0.250, 0.098, 0.692): 3 Cr at 1.95–1.99 Å, 1 Mg at 2.07 Å
   O (0.004, 0.112, 0.166): 3 Cr at 1.97–2.04 Å, 2 Mg at 2.21 Å

6) P2/m, 68.6 Å³ per formula unit, relative energy 49.5 kcal/mol; a = 4.868 Å, b = 2.881 Å, c = 4.900 Å, β = 92.8 °
   Mg (0.000, 0.500, 0.500): 6 O at 1.92–2.05 Å
   Cr (0.500, 0.000, 0.500): 6 O at 1.97–2.14 Å
   Cr (0.000, 0.500, 0.000): 6 O at 2.03 Å
   O (0.159, 0.000, 0.761): 3 Cr at 2.03–2.14 Å, 2 Mg at 2.05 Å
   O (0.682, 0.500, 0.715): 1 Mg at 1.92 Å, 3 Cr at 1.97–2.04 Å

7) P-6m2, 74.5 Å³ per formula unit, relative energy 52.7 kcal/mol; a = 2.949 Å, c = 9.899 Å
   Mg (0.000, 0.000, 0.500): 6 O at 2.12 Å
   Cr (0.333, 0.667, 0.761): 6 O at 1.89–2.15 Å
   O (0.000, 0.000, 0.844): 3 Cr at 1.89 Å
   O (0.667, 0.333, 0.628): 3 Mg at 2.12 Å, 3 Cr at 2.15 Å

8) Fd-3m, 71.8 Å³ per formula unit, relative energy 0.0 kcal/mol; a = 8.315 Å; origin choice 2
   Mg (0.375, 0.375, 0.875): 4 O at 1.96 Å
   Cr (0.750, 0.750, 0.500): 6 O at 1.99 Å
   O (0.989, 0.761, 0.489): 1 Mg at 1.96 Å, 3 Cr at 1.99 Å